Relaxed crystal structure (calculated, from a machine-learned potential, ±3 kJ/mol per atom)

### Rb2CoO3
Space group Cmce (No. 64), 48 atoms in the conventional cell
Cell: a = 5.833 Å, b = 11.706 Å, c = 13.089 Å
Rb ×8; neighbours 7 O at 2.84–3.28 Å
Rb ×8; neighbours 7 O at 2.85–2.94 Å
Co ×8; neighbours 4 O at 1.75–1.84 Å
O ×8; neighbours 2 Co at 1.84 Å, 4 Rb at 2.89–3.28 Å
O ×8; neighbours 1 Co at 1.76 Å, 5 Rb at 2.85–2.95 Å
O ×8; neighbours 1 Co at 1.75 Å, 5 Rb at 2.84–2.94 Å
Volume 111.7 Å³ per formula unit, formation energy -812 kJ/mol